Relaxed crystal structures (computed, machine-learned potential, ±0.05 eV per atom)

ReFe3
Space group P6_3/mmc (No. 194), 8 atoms in the conventional cell
Cell: a = 5.093 Å, c = 4.063 Å
Fe ×6 at 0.3265 0.1632 0.7500; neighbours 10 Fe at 2.49–3.52 Å, 4 Re at 2.53–2.55 Å
Re ×2 at 0.6667 0.3333 0.2500; neighbours 12 Fe at 2.53–2.55 Å, 6 Re at 3.57 Å
Volume 45.6 Å³ per formula unit, formation energy 0.44 eV per formula unit

NiPtC6N6
Space group Fm-3m (No. 225), 56 atoms in the conventional cell
Cell: a = 10.432 Å
Ni ×4 at 0.0000 0.0000 0.0000; neighbours 6 N at 2.06 Å
Pt ×4 at 0.5000 0.0000 0.0000; neighbours 6 C at 2.01 Å
C ×24 at 0.1923 0.5000 0.0000; neighbours 1 N at 1.15 Å, 1 Pt at 2.01 Å
N ×24 at 0.3028 0.5000 0.0000; neighbours 1 C at 1.15 Å, 1 Ni at 2.06 Å
Volume 283.8 Å³ per formula unit, formation energy 4.88 eV per formula unit

Gd3YO6
Space group Cmc2_1 (No. 36), 40 atoms in the conventional cell
Cell: a = 9.006 Å, b = 11.202 Å, c = 5.731 Å
Gd ×8 at 0.2008 0.1125 0.9645; neighbours 7 O at 2.26–2.84 Å
Gd ×4 at 0.5000 0.8974 0.9090; neighbours 7 O at 2.30–2.50 Å
Y ×4 at 0.5000 0.6624 0.4768; neighbours 5 O at 2.15–2.37 Å
O ×8 at 0.3379 0.0178 0.6825; neighbours 4 Gd at 2.28–2.37 Å
O ×8 at 0.3393 0.7594 0.6785; neighbours 1 Y at 2.15 Å, 3 Gd at 2.26–2.50 Å
O ×4 at 0.5000 0.5157 0.7520; neighbours 2 Y at 2.28–2.37 Å, 4 Gd at 2.44–2.84 Å
O ×4 at 0.5000 0.7226 0.1185; neighbours 1 Y at 2.16 Å, 3 Gd at 2.30–2.36 Å
Volume 144.5 Å³ per formula unit, formation energy -37.72 eV per formula unit